# Cd chlorides (computed, from a machine-learned potential, ±0.7 kcal/mol per atom of the compound)

compound,Cl per Cd,formation energy per Cd (kcal/mol),formation energy per Cl (kcal/mol)
CdCl2,2.00,-94,-47
CdCl6,6.00,-105,-17

CdCl2 + 2 Cl2 -> CdCl6: -10 ± 3 kcal/mol, or -3 per Cl

# Ce sulfides

| compound | S per Ce | formation energy per Ce (kcal/mol) | formation energy per S (kcal/mol) |
| --- | --- | --- | --- |
| CeS | 1.00 | −110 | −110 |
| Ce3S4 | 1.33 | −131 | −98 |
| Ce2S3 | 1.50 | −142 | −95 |
| CeS2 | 2.00 | −146 | −73 |

3 CeS + S → Ce3S4: −63 ± 6 kcal/mol, or −63 per S
Ce2S3 + S → 2 CeS2: −9 ± 5 kcal/mol, or −9 per S